Crystal structure (computed, ±1.2 kcal/mol per atom)

LiAg2Pb
Space group Fm-3m (No. 225), 16 atoms in the conventional cell
Cell: a = 6.690 Å
Li ×4 at 0.0000 0.0000 0.5000; neighbours 8 Ag at 2.90 Å, 6 Pb at 3.35 Å
Ag ×8 at 0.7500 0.7500 0.7500; neighbours 4 Li at 2.90 Å, 4 Pb at 2.90 Å, 6 Ag at 3.35 Å
Pb ×4 at 0.0000 0.5000 0.5000; neighbours 8 Ag at 2.90 Å, 6 Li at 3.35 Å
Volume 74.9 Å³ per formula unit, formation energy -10 kcal/mol


Crystal structures (±0.03 eV per atom)

### Tc
Space group P6_3/mmc (No. 194), 2 atoms in the conventional cell
Cell: a = 2.739 Å, c = 4.371 Å
Tc ×2 at 0.3333 0.6667 0.2500; neighbours 12 Tc at 2.70–2.74 Å
Volume 14.2 Å³ per formula unit, formation energy 0.00 eV per formula unit

---

### K2NaAuCl6
Space group Fm-3m (No. 225), 40 atoms in the conventional cell
Cell: a = 10.175 Å
K ×8 at 0.2500 0.2500 0.2500; neighbours 12 Cl at 3.60 Å
Na ×4 at 0.0000 0.0000 0.0000; neighbours 6 Cl at 2.64 Å
Au ×4 at 0.0000 0.5000 0.0000; neighbours 6 Cl at 2.45 Å
Cl ×24 at 0.7407 0.0000 0.0000; neighbours 1 Au at 2.45 Å, 1 Na at 2.64 Å, 4 K at 3.60 Å
Volume 263.3 Å³ per formula unit, formation energy -13.19 eV per formula unit